## Relaxed crystal structures (computed, ±3 kJ/mol per atom)

### Sr2ZrVO6
Space group P-1 (No. 2), 40 atoms in the conventional cell
Cell: a = 5.574 Å, b = 5.640 Å, c = 18.538 Å, α = 82.30 °, β = 89.99 °, γ = 60.46 °
Sr ×2 at 0.3180 0.3722 0.9378; neighbours 12 O at 2.57–3.08 Å
Sr ×2 at 0.0525 0.8782 0.1862; neighbours 12 O at 2.60–3.08 Å
Sr ×2 at 0.8092 0.3768 0.4384; neighbours 12 O at 2.60–3.12 Å
Sr ×2 at 0.5752 0.8721 0.6875; neighbours 12 O at 2.57–3.09 Å
Zr ×1 at 0.0000 0.0000 0.0000; neighbours 6 O at 2.06–2.09 Å
Zr ×2 at 0.7428 0.5043 0.2511; neighbours 6 O at 2.01–2.15 Å
Zr ×1 at 0.5000 0.0000 0.5000; neighbours 6 O at 2.06–2.09 Å
V ×2 at 0.1193 0.7521 0.3747; neighbours 6 O at 1.84–1.98 Å
V ×2 at 0.6295 0.7493 0.8747; neighbours 6 O at 1.83–1.98 Å
O ×2 at 0.7965 0.3815 0.9355; neighbours 1 V at 1.98 Å, 1 Zr at 2.06 Å, 4 Sr at 2.69–2.88 Å
O ×2 at 0.5285 0.8821 0.1853; neighbours 1 V at 1.98 Å, 1 Zr at 2.06 Å, 4 Sr at 2.66–2.91 Å
O ×2 at 0.3050 0.3823 0.4352; neighbours 1 V at 1.98 Å, 1 Zr at 2.07 Å, 4 Sr at 2.76–2.80 Å
O ×2 at 0.0738 0.8777 0.6848; neighbours 1 V at 1.98 Å, 1 Zr at 2.06 Å, 4 Sr at 2.77–2.84 Å
O ×2 at 0.1409 0.1653 0.0729; neighbours 1 V at 1.88 Å, 1 Zr at 2.09 Å, 4 Sr at 2.58–3.08 Å
O ×2 at 0.8717 0.6575 0.3245; neighbours 1 V at 1.98 Å, 1 Zr at 2.01 Å, 4 Sr at 2.57–3.09 Å
O ×2 at 0.6450 0.1503 0.5739; neighbours 1 V at 1.95 Å, 1 Zr at 2.06 Å, 4 Sr at 2.60–3.07 Å
O ×2 at 0.4137 0.6617 0.8222; neighbours 1 V at 1.83 Å, 1 Zr at 2.15 Å, 4 Sr at 2.60–3.06 Å
O ×2 at 0.3465 0.9003 0.9434; neighbours 1 V at 1.95 Å, 1 Zr at 2.06 Å, 4 Sr at 2.57–3.08 Å
O ×2 at 0.0787 0.3993 0.1939; neighbours 1 V at 1.98 Å, 1 Zr at 2.01 Å, 4 Sr at 2.62–3.04 Å
O ×2 at 0.8587 0.8844 0.4445; neighbours 1 V at 1.88 Å, 1 Zr at 2.09 Å, 4 Sr at 2.60–3.09 Å
O ×2 at 0.6304 0.3826 0.6946; neighbours 1 V at 1.84 Å, 1 Zr at 2.15 Å, 4 Sr at 2.60–3.12 Å
Volume 125.3 Å³ per formula unit, formation energy −3187 kJ/mol

### Sr2WO5
Space group Pnma (No. 62), 32 atoms in the conventional cell
Cell: a = 7.157 Å, b = 5.523 Å, c = 10.876 Å
Sr ×4 at 0.5225 0.7500 0.7847; neighbours 10 O at 2.44–2.89 Å
Sr ×4 at 0.8127 0.7500 0.0858; neighbours 10 O at 2.52–2.85 Å
W ×4 at 0.8107 0.7500 0.4349; neighbours 6 O at 1.82–2.06 Å
O ×8 at 0.8404 0.0006 0.8888; neighbours 1 W at 1.82 Å, 4 Sr at 2.56–2.89 Å
O ×4 at 0.5000 0.0000 0.0000; neighbours 2 W at 2.06 Å, 4 Sr at 2.72–2.79 Å
O ×4 at 0.7262 0.7500 0.6044; neighbours 1 W at 1.94 Å, 4 Sr at 2.44–2.78 Å
O ×4 at 0.9608 0.7500 0.2955; neighbours 1 W at 1.86 Å, 4 Sr at 2.52–2.83 Å
Volume 107.5 Å³ per formula unit, formation energy −2287 kJ/mol

### Sr3W2O9
Space group Pnma (No. 62), 56 atoms in the conventional cell
Cell: a = 9.002 Å, b = 7.974 Å, c = 16.185 Å
Sr ×4 at 0.0000 0.5000 0.5000; neighbours 6 O at 2.32–2.63 Å
Sr ×4 at 0.2306 0.7500 0.3529; neighbours 5 O at 2.27–2.62 Å
Sr ×4 at 0.1759 0.2500 0.0777; neighbours 6 O at 2.36–2.61 Å
W ×4 at 0.1471 0.7500 0.1037; neighbours 4 O at 1.77–1.79 Å
W ×4 at 0.2620 0.7500 0.8309; neighbours 4 O at 1.76–1.80 Å
O ×4 at 0.1282 0.7500 0.4809; neighbours 4 Sr at 2.27–2.36 Å
O ×4 at 0.0826 0.7500 0.8748; neighbours 1 W at 1.76 Å, 1 Sr at 2.45 Å
O ×4 at 0.0367 0.2500 0.9381; neighbours 1 W at 1.79 Å, 2 Sr at 2.51–2.58 Å
O ×8 at 0.1456 0.4373 0.3650; neighbours 1 W at 1.80 Å, 2 Sr at 2.60–2.62 Å
O ×4 at 0.1249 0.7500 0.2121; neighbours 1 W at 1.77 Å, 1 Sr at 2.47 Å
O ×4 at 0.2445 0.7500 0.7225; neighbours 1 W at 1.76 Å, 1 Sr at 2.45 Å
O ×8 at 0.2462 0.5670 0.0730; neighbours 1 W at 1.78 Å, 2 Sr at 2.61–2.63 Å
Volume 290.4 Å³ per formula unit, formation energy −3719 kJ/mol

### Sr3WO6
Space group Cc (No. 9), 120 atoms in the conventional cell
Cell: a = 10.017 Å, b = 17.603 Å, c = 10.128 Å, β = 108.57 °
Sr ×4 at 0.0359 0.7774 0.7871; neighbours 7 O at 2.36–2.83 Å
Sr ×4 at 0.0207 0.9245 0.2121; neighbours 7 O at 2.37–2.66 Å
Sr ×4 at 0.4540 0.9327 0.7564; neighbours 8 O at 2.41–2.98 Å
Sr ×4 at 0.3883 0.8947 0.3739; neighbours 9 O at 2.47–3.12 Å
Sr ×4 at 0.6202 0.7644 0.6504; neighbours 9 O at 2.50–3.27 Å
Sr ×4 at 0.8944 0.7589 0.3840; neighbours 10 O at 2.49–3.38 Å
Sr ×4 at 0.1169 0.9080 0.5723; neighbours 8 O at 2.44–2.78 Å
Sr ×4 at 0.3538 0.5742 0.3551; neighbours 10 O at 2.47–3.32 Å
Sr ×4 at 0.1273 0.5955 0.6324; neighbours 10 O at 2.47–3.36 Å
W ×4 at 0.2445 0.7456 0.4963; neighbours 6 O at 1.84–2.00 Å
W ×4 at 0.2518 0.9154 0.0054; neighbours 6 O at 1.91–1.99 Å
W ×4 at 0.2492 0.5818 0.0005; neighbours 6 O at 1.91–1.96 Å
O ×4 at 0.3365 0.7293 0.3633; neighbours 1 W at 1.88 Å, 4 Sr at 2.36–2.95 Å
O ×4 at 0.1108 0.7624 0.5904; neighbours 1 W at 1.90 Å, 4 Sr at 2.36–2.96 Å
O ×4 at 0.1350 0.8247 0.3638; neighbours 1 W at 2.00 Å, 5 Sr at 2.37–2.79 Å
O ×4 at 0.3520 0.6832 0.6357; neighbours 1 W at 1.84 Å, 4 Sr at 2.49–3.01 Å
O ×4 at 0.1123 0.6668 0.3961; neighbours 1 W at 1.96 Å, 5 Sr at 2.48–3.05 Å
O ×4 at 0.3626 0.8301 0.5846; neighbours 1 W at 1.93 Å, 5 Sr at 2.47–3.34 Å
O ×4 at 0.3774 0.8434 0.1276; neighbours 1 W at 1.93 Å, 5 Sr at 2.62–3.27 Å
O ×4 at 0.1810 0.6841 0.9390; neighbours 1 W at 1.96 Å, 5 Sr at 2.40–3.36 Å
O ×4 at 0.4116 0.6182 0.1458; neighbours 1 W at 1.92 Å, 4 Sr at 2.42–3.38 Å
O ×4 at 0.4057 0.9768 0.9971; neighbours 1 W at 1.91 Å, 4 Sr at 2.55–2.98 Å
O ×4 at 0.1002 0.5418 0.8475; neighbours 1 W at 1.91 Å, 4 Sr at 2.41–3.24 Å
O ×4 at 0.1438 0.5881 0.1272; neighbours 1 W at 1.91 Å, 5 Sr at 2.59–3.24 Å
O ×4 at 0.8042 0.9801 0.0589; neighbours 1 W at 1.91 Å, 4 Sr at 2.43–3.32 Å
O ×4 at 0.2541 0.8631 0.8395; neighbours 1 W at 1.92 Å, 4 Sr at 2.53–2.73 Å
O ×4 at 0.0892 0.8565 0.0138; neighbours 1 W at 1.96 Å, 4 Sr at 2.50–2.69 Å
O ×4 at 0.2493 0.9725 0.1742; neighbours 1 W at 1.99 Å, 4 Sr at 2.47–2.58 Å
O ×4 at 0.3643 0.5847 0.8796; neighbours 1 W at 1.93 Å, 5 Sr at 2.66–2.86 Å
O ×4 at 0.1133 0.9877 0.9047; neighbours 1 W at 1.92 Å, 3 Sr at 2.43–2.71 Å
Volume 141.1 Å³ per formula unit, formation energy −2907 kJ/mol

## Relaxed crystal structure (±0.7 kcal/mol per atom)

SrWO2
Space group I-4m2 (No. 119), 32 atoms in the conventional cell
Cell: a = 6.143 Å, c = 12.436 Å
Sr ×8 at 0.7453 0.5000 0.3701; neighbours 6 O at 2.47–2.54 Å
W ×8 at 0.2152 0.0000 0.4202; neighbours 4 O at 2.14 Å, 3 W at 2.64–2.73 Å
O ×8 at 0.5000 0.1998 0.4279; neighbours 2 W at 2.14 Å, 3 Sr at 2.49–2.54 Å
O ×8 at 0.7982 0.0000 0.6722; neighbours 2 W at 2.15 Å, 3 Sr at 2.47 Å
Volume 58.7 Å³ per formula unit, formation energy -169 kcal/mol